# Mg14ZrC polymorphs (computed, from a machine-learned potential, ±2 kcal/mol)

A) P1, 354.4 Å³ per formula unit, relative energy 0.0 kcal/mol; a = 6.219 Å, b = 6.271 Å, c = 9.422 Å, α = 89.5 °, β = 89.5 °, γ = 74.7 °
   Mg: 8 to 11 Mg at 3.02–3.48 Å, 0 to 1 C at 2.22–2.29 Å, 0 to 2 Zr at 3.08–3.60 Å
   Zr: 1 C at 2.09 Å, 12 Mg at 3.08–3.60 Å
   C: 1 Zr at 2.09 Å, 5 Mg at 2.22–2.29 Å
B) Cm, 353.5 Å³ per formula unit, relative energy 9.9 kcal/mol; a = 10.832 Å, b = 6.370 Å, c = 10.373 Å, β = 99.0 °
   Mg: 10 to 12 Mg at 3.02–3.34 Å, 0 to 2 Zr at 3.07–3.21 Å, 0 to 1 C at 2.19–2.22 Å
   Zr: 12 Mg at 3.07–3.21 Å
   C: 6 Mg at 2.19–2.22 Å

# ZrC polymorphs (±0.3 kcal/mol)

A) P6_3/mmc, 25.7 Å³ per formula unit, energy above the lowest 8.7 kcal/mol
   Zr: 6 C at 2.34 Å, 12 Zr at 3.27–3.35 Å
   C: 6 Zr at 2.34 Å
B) F-43m, 32.5 Å³ per formula unit, energy above the lowest 33.9 kcal/mol
   Zr: 4 C at 2.19 Å, 12 Zr at 3.58 Å
   C: 4 Zr at 2.19 Å
C) Fm-3m, 25.7 Å³ per formula unit, energy above the lowest 0.0 kcal/mol
   Zr: 6 C at 2.34 Å, 12 Zr at 3.31 Å
   C: 6 Zr at 2.34 Å

# CaZrO3 polymorphs (±7 meV/atom)

a) Pnma, 63.9 Å³ per formula unit, energy above the lowest 0 meV/atom; a = 5.752 Å, b = 7.984 Å, c = 5.563 Å
   Ca (0.449, 0.750, 0.513): 8 O at 2.33–2.85 Å
   Zr (0.000, 0.500, 0.500): 6 O at 2.09 Å
   O (0.200, 0.944, 0.802): 2 Zr at 2.09 Å, 3 Ca at 2.35–2.85 Å
   O (0.541, 0.750, 0.106): 2 Zr at 2.09 Å, 2 Ca at 2.33–2.44 Å
b) Pbam, 64.8 Å³ per formula unit, energy above the lowest 29 meV/atom; a = 5.733 Å, b = 11.315 Å, c = 7.997 Å
   Ca (0.755, 0.863, 0.000): 7 O at 2.32–3.01 Å
   Ca (0.751, 0.887, 0.500): 7 O at 2.32–2.98 Å
   Zr (0.751, 0.625, 0.250): 6 O at 2.08–2.10 Å
   O (0.500, 0.500, 0.314): 2 Zr at 2.08 Å, 2 Ca at 2.42 Å
   O (0.500, 0.000, 0.315): 2 Zr at 2.08 Å, 2 Ca at 2.43 Å
   O (0.503, 0.751, 0.186): 2 Zr at 2.08 Å, 2 Ca at 2.43 Å
   O (0.753, 0.068, 0.000): 2 Zr at 2.10 Å, 3 Ca at 2.32–3.01 Å
   O (0.751, 0.183, 0.500): 2 Zr at 2.10 Å, 3 Ca at 2.32–2.98 Å
c) R-3, 67.7 Å³ per formula unit, energy above the lowest 21 meV/atom; a = 5.560 Å, c = 15.168 Å
   Ca (0.333, 0.667, 0.305): 6 O at 2.31–2.43 Å
   Zr (0.667, 0.333, 0.184): 6 O at 2.04–2.18 Å
   O (0.312, 0.276, 0.243): 2 Zr at 2.04–2.18 Å, 2 Ca at 2.31–2.43 Å
d) Pm-3m, 68.7 Å³ per formula unit, energy above the lowest 193 meV/atom; a = 4.096 Å
   Ca (0.500, 0.500, 0.500): 12 O at 2.90 Å
   Zr (0.000, 0.000, 0.000): 6 O at 2.05 Å
   O (0.000, 0.000, 0.500): 2 Zr at 2.05 Å, 4 Ca at 2.90 Å

# Crystal structures (±0.7 kcal/mol per atom)

### CaZrO3
Space group Pnma (No. 62), 20 atoms in the conventional cell
Cell: a = 5.752 Å, b = 7.984 Å, c = 5.563 Å
Ca ×4 at 0.4487 0.7500 0.5133; neighbours 8 O at 2.33–2.85 Å
Zr ×4 at 0.0000 0.5000 0.5000; neighbours 6 O at 2.09 Å
O ×8 at 0.2004 0.9436 0.8023; neighbours 2 Zr at 2.09 Å, 3 Ca at 2.35–2.85 Å
O ×4 at 0.5410 0.7500 0.1063; neighbours 2 Zr at 2.09 Å, 2 Ca at 2.33–2.44 Å
Volume 63.9 Å³ per formula unit, formation energy -422 kcal/mol

---

### Ho7Au2Te2
Space group C2/m (No. 12), 44 atoms in the conventional cell
Cell: a = 17.889 Å, b = 3.984 Å, c = 16.867 Å, β = 104.34 °
Ho ×4 at 0.4988 0.5000 0.1657; neighbours 2 Au at 2.93 Å, 3 Te at 3.04–3.13 Å, 10 Ho at 3.44–4.30 Å
Ho ×4 at 0.3244 0.5000 0.9671; neighbours 3 Au at 2.98–3.54 Å, 2 Te at 3.19 Å, 12 Ho at 3.61–4.45 Å
Ho ×4 at 0.3091 0.5000 0.1816; neighbours 3 Au at 2.88–3.42 Å, 1 Te at 3.09 Å, 10 Ho at 3.46–3.98 Å
Ho ×4 at 0.1625 0.5000 0.4799; neighbours 3 Au at 2.96–3.67 Å, 2 Te at 3.15 Å, 11 Ho at 3.61–4.36 Å
Ho ×4 at 0.4262 0.0000 0.3287; neighbours 3 Au at 2.98–3.74 Å, 2 Te at 3.14 Å, 11 Ho at 3.46–4.36 Å
Ho ×4 at 0.2190 0.0000 0.3045; neighbours 2 Au at 2.91 Å, 3 Te at 3.03–3.19 Å, 10 Ho at 3.54–4.45 Å
Ho ×2 at 0.0000 0.5000 0.0000; neighbours 2 Au at 3.05 Å, 2 Te at 3.16 Å, 10 Ho at 3.44–3.98 Å
Ho ×2 at 0.0000 0.0000 0.5000; neighbours 2 Te at 3.04 Å, 2 Au at 3.18 Å, 10 Ho at 3.49–3.98 Å
Te ×4 at 0.1330 0.5000 0.1631; neighbours 8 Ho at 3.09–3.19 Å
Te ×4 at 0.4346 0.5000 0.6503; neighbours 7 Ho at 3.03–3.15 Å
Au ×4 at 0.3286 0.5000 0.3885; neighbours 9 Ho at 2.91–3.67 Å
Au ×4 at 0.1206 0.5000 0.9000; neighbours 9 Ho at 2.88–3.74 Å
Volume 291.2 Å³ per formula unit, formation energy -232 kcal/mol

---

### NiCl6
Space group P1 (No. 1), 7 atoms in the conventional cell
Cell: a = 5.168 Å, b = 6.113 Å, c = 15.352 Å, α = 95.86 °, β = 93.23 °, γ = 114.34 °
Ni ×1 at 0.5289 0.6480 0.9633; neighbours 5 Cl at 2.17–2.50 Å
Cl ×1 at 0.7014 0.0519 0.1580; neighbours 1 Cl at 2.01 Å
Cl ×1 at 0.7878 0.6782 0.8545; neighbours 1 Ni at 2.17 Å
Cl ×1 at 0.3776 0.2076 0.9752; neighbours 1 Cl at 2.03 Å, 1 Ni at 2.50 Å
Cl ×1 at 0.8697 0.8404 0.0989; neighbours 1 Cl at 2.01 Å, 1 Ni at 2.49 Å
Cl ×1 at 0.1501 0.5435 0.0383; neighbours 1 Ni at 2.22 Å
Cl ×1 at 0.5845 0.0304 0.9119; neighbours 1 Cl at 2.03 Å, 1 Ni at 2.45 Å
Volume 437.0 Å³ per formula unit, formation energy -44 kcal/mol

# CaMg14Zr polymorphs (±10 kJ/mol)

A) P-6m2, 378.1 Å³ per formula unit, energy above the lowest 24.8 kJ/mol
   Ca: 12 Mg at 3.26 Å
   Mg: 10 Mg at 3.18–3.34 Å, 2 Ca at 3.26 Å
   Mg: 10 Mg at 3.10–3.27 Å, 2 Zr at 3.26 Å
   Mg: 10 Mg at 3.10–3.26 Å, 1 Zr at 3.10 Å, 1 Ca at 3.26 Å
   Mg: 12 Mg at 3.19–3.26 Å
   Zr: 12 Mg at 3.10–3.26 Å

B) P4/mmm, 375.2 Å³ per formula unit, energy above the lowest 0.0 kJ/mol
   Ca: 12 Mg at 3.27–3.30 Å
   Mg: 12 Mg at 3.22–3.27 Å
   Mg: 12 Mg at 3.08–3.27 Å
   Mg: 8 Mg at 3.23 Å, 2 Zr at 3.27 Å, 2 Ca at 3.27 Å
   Mg: 12 Mg at 3.15–3.27 Å
   Mg: 10 Mg at 3.08–3.41 Å, 1 Zr at 3.15 Å, 1 Ca at 3.30 Å
   Zr: 12 Mg at 3.15–3.27 Å

# Na2CaZr2Si10O27 polymorphs (±7 meV/atom)

a) P-1, 694.1 Å³ per formula unit, energy above the lowest 0 meV/atom; a = 9.080 Å, b = 9.109 Å, c = 18.788 Å, α = 97.7 °, β = 98.9 °, γ = 112.3 °
   Na: 4 O at 2.33–2.76 Å
   Ca: 5 O at 2.25–2.63 Å
   Zr: 6 O at 1.99–2.19 Å
   Si: 4 O at 1.60–1.67 Å
   O: 0 to 2 Si at 1.60–1.67 Å, 0 to 1 Zr at 1.99–2.19 Å, 0 to 1 Ca at 2.25–2.63 Å, 0 to 1 Na at 2.33–2.76 Å
b) Cc, 694.5 Å³ per formula unit, energy above the lowest 0 meV/atom; a = 10.131 Å, b = 15.109 Å, c = 18.791 Å, β = 105.0 °
   Na: 4 O at 2.33–2.71 Å
   Ca: 5 O at 2.25–2.63 Å
   Zr: 6 O at 1.99–2.19 Å
   Si: 4 O at 1.60–1.66 Å
   O: 0 to 2 Si at 1.60–1.66 Å, 0 to 1 Zr at 1.99–2.19 Å, 0 to 1 Ca at 2.25–2.63 Å, 0 to 1 Na at 2.33–2.71 Å

# Lowest-energy products of mixtures of solids, 0 K

ZrCl4 + GeCl4: no products of lower energy found

Na2Te + Mg: no products of lower energy found

5 WO3 + 12 K ⟶ 2 W + 3 K4WO5
Formation energies (kJ/mol): WO3 -850.9; K 0.0; W 0.0; K4WO5 -2037.4.
ΔE = 2×(0.0) + 3×(-2037.4) − 5×(-850.9) − 12×(0.0) ≈ -1858 ± 60 kJ/mol

Cr2O3 + Ni: no products of lower energy found

# ZrCl3 polymorphs (±3 kJ/mol)

A) C2/m, 100.7 Å³ per formula unit, energy above the lowest 0.5 kJ/mol
   Zr: 6 Cl at 2.48–2.65 Å
   Cl: 2 Zr at 2.48 Å
   Cl: 2 Zr at 2.49–2.65 Å

B) P-62m, 104.3 Å³ per formula unit, energy above the lowest 0.0 kJ/mol
   Zr: 6 Cl at 2.51–2.56 Å
   Cl: 2 Zr at 2.51 Å
   Cl: 2 Zr at 2.56 Å

C) C2/m, 161.4 Å³ per formula unit, energy above the lowest 24.1 kJ/mol
   Zr: 6 Cl at 2.51–2.56 Å
   Zr: 6 Cl at 2.51–2.58 Å
   Cl: 2 Zr at 2.56 Å
   Cl: 2 Zr at 2.51–2.54 Å
   Cl: 2 Zr at 2.52–2.54 Å
   Cl: 2 Zr at 2.52 Å
   Cl: 2 Zr at 2.51 Å
   Cl: 2 Zr at 2.57 Å

D) P-1, 100.7 Å³ per formula unit, energy above the lowest 0.3 kJ/mol
   Zr: 6 Cl at 2.48–2.66 Å
   Cl: 2 Zr at 2.49–2.65 Å
   Cl: 2 Zr at 2.48 Å
   Cl: 2 Zr at 2.49–2.66 Å